## Crystal structures of KNaBi2O6 (calculated, ±6 kJ/mol)

A) P4/mmm, 139.7 Å³ per formula unit, energy above the lowest 61.3 kJ/mol
   K: 12 O at 2.91–2.96 Å
   Na: 12 O at 2.87–2.91 Å
   Bi: 6 O at 2.04–2.07 Å
   O: 2 Bi at 2.06 Å, 2 Na at 2.87 Å, 2 K at 2.96 Å
   O: 2 Bi at 2.07 Å, 4 K at 2.91 Å
   O: 2 Bi at 2.04 Å, 4 Na at 2.91 Å

B) Pmn2_1, 134.6 Å³ per formula unit, energy above the lowest 0.0 kJ/mol
   K: 12 O at 2.53–3.33 Å
   Na: 8 O at 2.41–2.94 Å
   Bi: 6 O at 2.07–2.12 Å
   O: 2 Bi at 2.08 Å, 1 Na at 2.48 Å, 2 K at 2.53–3.25 Å
   O: 2 Bi at 2.10 Å, 1 Na at 2.41 Å, 2 K at 2.75–3.15 Å
   O: 2 Bi at 2.08–2.12 Å, 1 Na at 2.44 Å, 2 K at 2.83–2.89 Å
   O: 2 Bi at 2.07–2.09 Å, 2 K at 2.56–3.33 Å, 2 Na at 2.61–2.94 Å

C) Cmmm, 136.0 Å³ per formula unit, energy above the lowest 21.1 kJ/mol
   K: 12 O at 2.60–3.28 Å
   Na: 8 O at 2.56–2.86 Å
   Bi: 6 O at 2.06–2.09 Å
   O: 2 Bi at 2.09 Å, 2 Na at 2.86 Å, 2 K at 2.86 Å
   O: 2 Bi at 2.06 Å, 2 K at 2.60 Å
   O: 2 Bi at 2.09 Å, 2 Na at 2.56 Å, 2 K at 3.28 Å

* * *

## Crystal structures of KBiF6 (±1.2 kcal/mol)

A) P4_2/mcm, 136.2 Å³ per formula unit, relative energy 0.6 kcal/mol
   K: 8 F at 2.57–2.99 Å
   Bi: 6 F at 1.97 Å
   F: 1 Bi at 1.99 Å, 2 K at 2.99 Å
   F: 1 Bi at 1.97 Å, 1 K at 2.57 Å
B) Ia-3, 133.5 Å³ per formula unit, relative energy 0.0 kcal/mol
   K: 6 F at 2.63 Å
   Bi: 6 F at 1.98 Å
   F: 1 Bi at 1.98 Å, 1 K at 2.63 Å